Relaxed crystal structure (calculated, ±0.03 eV/atom)

### Li3VO3F
Space group P-1 (No. 2), 16 atoms in the conventional cell
Cell: a = 4.935 Å, b = 5.047 Å, c = 5.718 Å, α = 91.98 °, β = 91.56 °, γ = 109.81 °
Li ×2 at 0.2362 0.4955 0.8739; neighbours 1 F at 1.94 Å, 5 O at 2.00–2.15 Å
Li ×2 at 0.2577 0.5056 0.3675; neighbours 4 O at 2.02–2.15 Å, 2 F at 2.02–2.17 Å
Li ×2 at 0.2477 0.9994 0.6199; neighbours 2 F at 1.93–2.07 Å, 4 O at 2.00–2.13 Å
V ×2 at 0.2832 0.0263 0.1118; neighbours 5 O at 1.74–2.00 Å, 1 F at 2.23 Å, 1 V at 2.61 Å
O ×2 at 0.9959 0.2258 0.1039; neighbours 2 V at 1.91–2.00 Å, 4 Li at 2.03–2.13 Å
O ×2 at 0.4952 0.7607 0.1199; neighbours 2 V at 1.87–1.96 Å, 4 Li at 2.00–2.14 Å
O ×2 at 0.5290 0.7714 0.6442; neighbours 1 V at 1.74 Å, 5 Li at 2.02–2.15 Å
F ×2 at 0.0095 0.7510 0.3732; neighbours 5 Li at 1.93–2.17 Å, 1 V at 2.23 Å
Volume 66.9 Å³ per formula unit, formation energy -2.639 eV/atom